# Polymorphs of La2Zr2O7 (computed, ±7 kJ/mol)

a) Fd-3m, 156.0 Å³ per formula unit, energy above the lowest 0.0 kJ/mol; a = 10.766 Å
   La: 8 O at 2.33–2.63 Å
   Zr: 6 O at 2.10 Å
   O: 2 to 4 La at 2.33–2.63 Å, 0 to 2 Zr at 2.10 Å

b) Fd-3m, 150.0 Å³ per formula unit, energy above the lowest 476.2 kJ/mol; a = 10.627 Å
   La: 6 O at 2.36 Å
   Zr: 8 O at 2.24–2.30 Å
   O: 2 to 4 Zr at 2.24–2.30 Å, 0 to 2 La at 2.36 Å

c) P2_1, 160.0 Å³ per formula unit, energy above the lowest 107.9 kJ/mol; a = 3.895 Å, b = 7.547 Å, c = 10.901 Å, β = 92.8 °
   La: 6 to 8 O at 2.37–2.81 Å
   Zr: 6 O at 2.04–2.22 Å
   O: 0 to 3 Zr at 2.04–2.22 Å, 0 to 4 La at 2.37–2.81 Å

---

# Polymorphs of La3Cd (±0.6 kcal/mol)

a) Pm-3m, 128.3 Å³ per formula unit, relative energy 0.0 kcal/mol; a = 5.043 Å
   La (0.500, 0.000, 0.000): 14 La at 3.57–5.04 Å, 4 Cd at 3.57 Å
   Cd (0.500, 0.500, 0.500): 12 La at 3.57 Å
b) P6_3/mmc, 127.9 Å³ per formula unit, relative energy 0.0 kcal/mol; a = 7.230 Å, c = 5.652 Å
   La (0.354, 0.177, 0.750): 12 La at 3.40–4.94 Å, 4 Cd at 3.44–3.62 Å
   Cd (0.667, 0.333, 0.250): 12 La at 3.44–3.62 Å

---

# Polymorphs of La3Eu (±3 kJ/mol)

A) I4/mmm, 153.8 Å³ per formula unit, relative energy 0.0 kJ/mol
   La: 8 La at 3.78 Å, 4 Eu at 3.79 Å
   La: 4 Eu at 3.78 Å, 8 La at 3.79 Å
   Eu: 12 La at 3.78 Å
B) P6_3/mmc, 155.9 Å³ per formula unit, relative energy 1.3 kJ/mol
   La: 8 La at 3.75–3.90 Å, 4 Eu at 3.80–3.84 Å
   Eu: 12 La at 3.80–3.84 Å

---

# Polymorphs of La3Hf (±7 meV/atom)

A) P6_3/mmc, 131.2 Å³ per formula unit, relative energy 0 meV/atom; a = 7.255 Å, c = 5.758 Å
   La (0.349, 0.174, 0.750): 12 La at 3.46–5.00 Å, 4 Hf at 3.50–3.63 Å
   Hf (0.667, 0.333, 0.250): 12 La at 3.50–3.63 Å

B) Pm-3m, 128.4 Å³ per formula unit, relative energy 6 meV/atom; a = 5.045 Å
   La (0.000, 0.500, 0.500): 14 La at 3.57–5.05 Å, 4 Hf at 3.57 Å
   Hf (0.000, 0.000, 0.000): 12 La at 3.57 Å

---

# Polymorphs of La3MoO7 (±1.7 kcal/mol)

1) P2_1/c, 161.5 Å³ per formula unit, relative energy 0.7 kcal/mol
   La: 7 to 8 O at 2.33–3.27 Å
   Mo: 6 O at 1.86–2.09 Å
   O: 0 to 2 Mo at 1.86–2.09 Å, 2 to 4 La at 2.33–3.27 Å

2) P2_12_12_1, 161.5 Å³ per formula unit, relative energy 0.0 kcal/mol
   La: 7 to 8 O at 2.32–3.01 Å
   Mo: 6 O at 1.85–2.12 Å
   O: 2 to 4 La at 2.32–3.01 Å, 0 to 2 Mo at 1.85–2.12 Å

---

# Polymorphs of La3ReO8 (±7 meV/atom)

1) P-1, 165.4 Å³ per formula unit, energy above the lowest 0 meV/atom; a = 6.223 Å, b = 7.522 Å, c = 7.588 Å, α = 111.1 °, β = 90.1 °, γ = 93.2 °
   La: 8 to 10 O at 2.31–3.41 Å
   Re: 6 O at 1.81–1.94 Å
   O: 3 to 4 La at 2.31–3.41 Å, 0 to 1 Re at 1.81–1.94 Å
2) Cmcm, 166.2 Å³ per formula unit, energy above the lowest 19 meV/atom; a = 8.654 Å, b = 12.404 Å, c = 6.192 Å
   La: 9 to 11 O at 2.32–3.31 Å
   Re: 6 O at 1.81–1.94 Å
   O: 2 to 5 La at 2.32–3.31 Å, 0 to 1 Re at 1.81–1.94 Å